Polymorphs of ZnCo2O4 (calculated, from a machine-learned potential, ±7 meV/atom)

A) Cm, 68.0 Å³ per formula unit, energy above the lowest 171 meV/atom
   Zn: 4 to 6 O at 1.93–2.10 Å
   Co: 4 to 6 O at 1.84–1.99 Å
   O: 2 to 4 Co at 1.84–1.99 Å, 0 to 2 Zn at 1.93–2.10 Å

B) Cm, 67.8 Å³ per formula unit, energy above the lowest 159 meV/atom
   Zn: 4 to 6 O at 1.92–2.10 Å
   Co: 4 to 6 O at 1.84–1.99 Å
   O: 2 to 4 Co at 1.84–1.99 Å, 0 to 2 Zn at 1.92–2.10 Å

C) Cmc2_1, 60.2 Å³ per formula unit, energy above the lowest 210 meV/atom
   Zn: 6 O at 1.97–2.25 Å
   Co: 6 O at 1.88–1.98 Å
   O: 2 to 4 Co at 1.88–1.98 Å, 0 to 2 Zn at 1.97–2.25 Å

D) Cmcm, 60.2 Å³ per formula unit, energy above the lowest 210 meV/atom
   Zn: 6 O at 1.97–2.24 Å
   Co: 6 O at 1.89–1.98 Å
   O: 2 to 4 Co at 1.89–1.98 Å, 0 to 2 Zn at 1.97–2.24 Å

E) Fd-3m, 65.3 Å³ per formula unit, energy above the lowest 0 meV/atom
   Zn: 4 O at 1.94 Å
   Co: 6 O at 1.91 Å
   O: 3 Co at 1.91 Å, 1 Zn at 1.94 Å

F) Pmmn, 66.5 Å³ per formula unit, energy above the lowest 159 meV/atom
   Zn: 6 O at 2.01–2.22 Å
   Co: 6 O at 1.87–1.95 Å
   O: 3 Co at 1.87–1.95 Å, 1 to 2 Zn at 2.01–2.22 Å

---

Polymorphs of Mg6CoZn (±5 kJ/mol)

a) Amm2, 151.5 Å³ per formula unit, relative energy 0.0 kJ/mol; a = 4.552 Å, b = 7.066 Å, c = 9.422 Å
   Mg (0.000, 0.289, 0.135): 2 Co at 2.76 Å, 9 Mg at 2.85–3.45 Å, 2 Zn at 2.95–2.98 Å
   Mg (0.000, 0.500, 0.877): 10 Mg at 2.85–3.28 Å, 2 Co at 3.02 Å
   Mg (0.500, 0.222, 0.864): 2 Zn at 2.80 Å, 2 Co at 2.88–3.03 Å, 9 Mg at 2.93–3.45 Å
   Mg (0.500, 0.500, 0.627): 10 Mg at 2.93–3.28 Å, 2 Zn at 3.06 Å
   Zn (0.000, 0.500, 0.409): 10 Mg at 2.80–3.06 Å
   Co (0.500, 0.500, 0.088): 10 Mg at 2.76–3.03 Å
b) Amm2, 152.1 Å³ per formula unit, relative energy 23.0 kJ/mol; a = 4.759 Å, b = 6.136 Å, c = 10.415 Å
   Mg (0.000, 0.752, 0.085): 8 Mg at 2.97–3.09 Å, 2 Co at 2.99–3.05 Å, 2 Zn at 3.02 Å
   Mg (0.500, 0.742, 0.910): 8 Mg at 2.88–3.17 Å, 2 Co at 2.92 Å, 2 Zn at 2.97 Å
   Mg (0.500, 0.500, 0.170): 2 Zn at 2.93 Å, 10 Mg at 2.96–3.08 Å
   Mg (0.500, 0.500, 0.674): 10 Mg at 2.88–3.17 Å, 2 Co at 2.89 Å
   Zn (0.000, 0.500, 0.333): 10 Mg at 2.93–3.03 Å, 2 Co at 3.07 Å
   Co (0.000, 0.500, 0.832): 10 Mg at 2.89–3.05 Å, 2 Zn at 3.07 Å

---

Polymorphs of Mg14ZnCoO16 (±7 meV/atom)

A) Pmmm, 295.1 Å³ per formula unit, energy above the lowest 0 meV/atom
   Mg: 6 O at 2.07–2.10 Å
   Zn: 6 O at 2.10–2.12 Å
   Co: 6 O at 2.10–2.12 Å
   O: 4 to 6 Mg at 2.07–2.10 Å, 0 to 2 Zn at 2.10–2.12 Å, 0 to 2 Co at 2.10–2.12 Å
B) P4/mmm, 295.1 Å³ per formula unit, energy above the lowest 0 meV/atom
   Mg: 6 O at 2.07–2.10 Å
   Zn: 6 O at 2.10–2.12 Å
   Co: 6 O at 2.10–2.12 Å
   O: 4 to 6 Mg at 2.07–2.10 Å, 0 to 2 Zn at 2.10–2.12 Å, 0 to 2 Co at 2.10–2.12 Å

---

Polymorphs of ZnCoO2 (±0.6 kcal/mol)

a) R-3m, 38.4 Å³ per formula unit, relative energy 0.0 kcal/mol
   Zn: 6 O at 2.13 Å
   Co: 6 O at 2.12 Å
   O: 3 Co at 2.12 Å, 3 Zn at 2.13 Å

b) P2_1/m, 38.4 Å³ per formula unit, relative energy 0.1 kcal/mol
   Zn: 6 O at 2.12 Å
   Zn: 6 O at 2.12 Å
   Co: 6 O at 2.12 Å
   Co: 6 O at 2.12 Å
   O: 5 Co at 2.12 Å, 1 Zn at 2.12 Å
   O: 3 Co at 2.12 Å, 3 Zn at 2.13 Å
   O: 3 Co at 2.12 Å, 3 Zn at 2.13 Å
   O: 5 Zn at 2.12 Å, 1 Co at 2.13 Å

c) P-1, 41.9 Å³ per formula unit, relative energy 6.3 kcal/mol
   Zn: 5 O at 1.98–2.14 Å
   Zn: 4 O at 1.87–2.12 Å
   Co: 6 O at 2.08–2.17 Å
   Co: 6 O at 2.07–2.16 Å
   O: 1 Zn at 2.10 Å, 5 Co at 2.11–2.16 Å
   O: 2 Zn at 1.98 Å, 3 Co at 2.08–2.14 Å
   O: 3 Zn at 2.12–2.14 Å, 3 Co at 2.15 Å
   O: 3 Zn at 1.87–1.98 Å, 1 Co at 2.07 Å